# Crystal structures (computed, ±0.7 kcal/mol per atom)

ZnTi2O4
Space group Imm2 (No. 44), 28 atoms in the conventional cell
Cell: a = 5.895 Å, b = 6.075 Å, c = 8.363 Å
Ti ×4 at 0.5000 0.7498 0.9995; neighbours 6 O at 2.00–2.03 Å
Ti ×4 at 0.7410 0.5000 0.2506; neighbours 6 O at 2.03–2.14 Å, 1 Ti at 2.84 Å
Zn ×4 at 0.2531 0.5000 0.7479; neighbours 6 O at 2.11–2.18 Å
O ×4 at 0.7787 0.0000 0.5084; neighbours 3 Ti at 2.00–2.03 Å, 1 Zn at 2.18 Å
O ×4 at 0.5000 0.7534 0.2423; neighbours 3 Ti at 2.03–2.10 Å, 2 Zn at 2.11 Å
O ×4 at 0.0000 0.7467 0.2588; neighbours 3 Ti at 2.01–2.14 Å, 2 Zn at 2.12 Å
O ×4 at 0.7772 0.5000 0.4923; neighbours 3 Ti at 2.01–2.03 Å, 1 Zn at 2.15 Å
Volume 74.9 Å³ per formula unit, formation energy -419 kcal/mol

---

ZnTiO2
Space group C2/m (No. 12), 32 atoms in the conventional cell
Cell: a = 14.414 Å, b = 2.915 Å, c = 10.915 Å, β = 120.87 °
Ti ×4 at 0.3843 0.5000 0.2687; neighbours 5 O at 1.81–2.01 Å
Ti ×4 at 0.6476 0.0000 0.4639; neighbours 6 O at 1.98–2.02 Å
Zn ×4 at 0.4701 0.0000 0.0916; neighbours 1 O at 2.24 Å
Zn ×4 at 0.8585 0.0000 0.8465; neighbours 2 O at 2.03–2.18 Å
O ×4 at 0.5069 0.0000 0.6892; neighbours 3 Ti at 1.98–2.01 Å, 1 Zn at 2.24 Å
O ×4 at 0.3805 0.5000 0.4324; neighbours 3 Ti at 1.81–2.01 Å
O ×4 at 0.2900 0.0000 0.1756; neighbours 2 Ti at 1.89 Å, 1 Zn at 2.03 Å
O ×4 at 0.1947 0.0000 0.3800; neighbours 3 Ti at 2.02 Å, 1 Zn at 2.18 Å
Volume 49.2 Å³ per formula unit, formation energy -210 kcal/mol